LTe2, L = Co, Rh and Ir, space group P-3m1 (No. 164) (calculated, ±3 kJ/mol per atom)

- CoTe2: a 3.758 Å, c 5.398 Å, volume per formula unit 66.0 Å³, formation energy from the elements -76 kJ/mol
- RhTe2: a 3.890 Å, c 5.331 Å, volume per formula unit 69.9 Å³, formation energy from the elements -126 kJ/mol
- IrTe2: a 3.907 Å, c 5.358 Å, volume per formula unit 70.8 Å³, formation energy from the elements -83 kJ/mol